# Crystal structures (calculated, from a machine-learned potential, ±0.7 kcal/mol per atom)

In7Br9
Space group Pa-3 (No. 205), 64 atoms in the conventional cell
Cell: a = 12.528 Å
In ×24 at 0.8169 0.4309 0.3264; neighbours 5 Br at 3.02–3.41 Å
In ×4 at 0.5000 0.5000 0.5000; neighbours 6 Br at 2.67 Å
Br ×24 at 0.9456 0.2007 0.4536; neighbours 4 In at 2.67–3.41 Å
Br ×8 at 0.8282 0.6718 0.3282; neighbours 3 In at 3.02 Å
Br ×4 at 0.0000 0.0000 0.0000; neighbours 6 In at 3.28 Å
Volume 491.6 Å³ per formula unit, formation energy −299 kcal/mol
Same arrangement of atoms: In7Cl9

---

In5Br7
Space group C2/c (No. 15), 192 atoms in the conventional cell
Cell: a = 18.442 Å, b = 18.429 Å, c = 18.896 Å, β = 104.24 °
In ×8 at 0.5575 0.5846 0.4130; neighbours 6 Br at 3.00–3.58 Å
In ×8 at 0.7550 0.7582 0.3667; neighbours 3 Br at 2.55–2.60 Å, 1 In at 2.70 Å
In ×4 at 0.0000 0.4267 0.7500; neighbours 6 Br at 3.09–3.56 Å
In ×8 at 0.1088 0.4207 0.0891; neighbours 6 Br at 2.98–3.59 Å
In ×8 at 0.6356 0.5654 0.7537; neighbours 5 Br at 3.09–3.57 Å
In ×8 at 0.8476 0.1624 0.3636; neighbours 4 Br at 2.57–3.64 Å, 1 In at 2.70 Å
In ×8 at 0.8027 0.5448 0.6011; neighbours 6 Br at 3.10–3.47 Å
In ×8 at 0.7893 0.7102 0.1301; neighbours 3 Br at 2.55–2.60 Å, 1 In at 2.70 Å
In ×4 at 0.0000 0.6965 0.7500; neighbours 4 Br at 3.09–3.53 Å
In ×8 at 0.8037 0.3802 0.8680; neighbours 3 Br at 2.56–2.58 Å, 1 In at 2.70 Å
In ×8 at 0.0193 0.2242 0.9009; neighbours 6 Br at 3.10–3.48 Å
Br ×8 at 0.6090 0.6264 0.2511; neighbours 3 In at 2.57–3.57 Å
Br ×8 at 0.6577 0.2130 0.9376; neighbours 2 In at 2.55–3.31 Å
Br ×8 at 0.9562 0.7515 0.9221; neighbours 4 In at 2.58–3.58 Å
Br ×8 at 0.2682 0.5259 0.0739; neighbours 4 In at 2.58–3.59 Å
Br ×8 at 0.6113 0.4532 0.5614; neighbours 2 In at 2.57–3.34 Å
Br ×8 at 0.0616 0.4033 0.5596; neighbours 2 In at 2.56–3.37 Å
Br ×8 at 0.0249 0.4385 0.3501; neighbours 4 In at 2.98–3.10 Å
Br ×8 at 0.1899 0.5456 0.2456; neighbours 3 In at 2.57–3.56 Å
Br ×8 at 0.6893 0.1740 0.7476; neighbours 4 In at 2.60–3.64 Å
Br ×8 at 0.4778 0.5644 0.6495; neighbours 4 In at 3.00–3.10 Å
Br ×8 at 0.8022 0.8266 0.0613; neighbours 2 In at 2.55–3.33 Å
Br ×8 at 0.6416 0.3528 0.0853; neighbours 5 In at 2.58–3.55 Å
Br ×8 at 0.6112 0.2458 0.2518; neighbours 3 In at 2.60–3.51 Å
Br ×8 at 0.8726 0.6189 0.0833; neighbours 5 In at 2.58–3.54 Å
Volume 389.0 Å³ per formula unit, formation energy −231 kcal/mol

---

KInBr3
Space group Fm-3m (No. 225), 40 atoms in the conventional cell
Cell: a = 11.314 Å
K ×8 at 0.7500 0.7500 0.7500; neighbours 12 Br at 4.00 Å
In ×4 at 0.0000 0.5000 0.0000; neighbours 6 Br at 3.00 Å
In ×4 at 0.0000 0.0000 0.0000; neighbours 6 Br at 2.65 Å
Br ×24 at 0.7344 0.5000 0.0000; neighbours 2 In at 2.65–3.00 Å, 4 K at 4.00 Å
Volume 181.1 Å³ per formula unit, formation energy −146 kcal/mol
Same arrangement of atoms: KTlI3, CsInF3, RbInH3, KInCl3

---

KInBr3
Space group P-3 (No. 147), 20 atoms in the conventional cell
Cell: a = 8.446 Å, c = 10.648 Å
K ×2 at 0.3333 0.6667 0.8715; neighbours 9 Br at 3.45–3.46 Å
K ×2 at 0.0000 0.0000 0.2629; neighbours 6 Br at 3.23–3.28 Å
In ×2 at 0.3333 0.6667 0.2437; neighbours 6 Br at 2.58–3.63 Å, 1 In at 2.70 Å
In ×2 at 0.3333 0.6667 0.4974; neighbours 6 Br at 2.59–3.58 Å, 1 In at 2.70 Å
Br ×6 at 0.2858 0.3828 0.1207; neighbours 1 In at 2.58 Å, 3 K at 3.28–3.46 Å
Br ×6 at 0.0876 0.6970 0.6232; neighbours 3 In at 2.59–3.63 Å, 2 K at 3.23–3.45 Å
Volume 164.4 Å³ per formula unit, formation energy −159 kcal/mol

---

K3InBr6
Space group Fm-3m (No. 225), 40 atoms in the conventional cell
Cell: a = 11.299 Å
K ×8 at 0.7500 0.2500 0.2500; neighbours 12 Br at 4.00 Å
K ×4 at 0.0000 0.5000 0.0000; neighbours 6 Br at 3.02 Å
In ×4 at 0.5000 0.0000 0.5000; neighbours 6 Br at 2.63 Å
Br ×24 at 0.7331 0.5000 0.0000; neighbours 1 In at 2.63 Å, 5 K at 3.02–4.00 Å
Volume 360.6 Å³ per formula unit, formation energy −351 kcal/mol
Same arrangement of atoms: K3VF6, K3InF6, Rb3DyCl6, K3AuF6

---

K2InBr5O
Space group P2_12_12_1 (No. 19), 36 atoms in the conventional cell
Cell: a = 7.250 Å, b = 11.466 Å, c = 13.270 Å
K ×4 at 0.6577 0.2626 0.1342; neighbours 7 Br at 3.25–3.96 Å
K ×4 at 0.2316 0.2767 0.3750; neighbours 1 O at 2.64 Å, 6 Br at 3.30–3.68 Å
In ×4 at 0.7594 0.5114 0.8997; neighbours 1 O at 2.07 Å, 4 Br at 2.54–2.69 Å
Br ×4 at 0.3586 0.4439 0.9989; neighbours 1 O at 1.82 Å
Br ×4 at 0.8793 0.5006 0.0795; neighbours 1 In at 2.54 Å, 2 K at 3.25–3.32 Å
Br ×4 at 0.0278 0.5006 0.7749; neighbours 1 In at 2.56 Å, 3 K at 3.37–3.56 Å
Br ×4 at 0.6995 0.2824 0.8689; neighbours 1 In at 2.69 Å, 4 K at 3.32–3.96 Å
Br ×4 at 0.2386 0.2424 0.6222; neighbours 1 In at 2.66 Å, 4 K at 3.29–3.68 Å
O ×4 at 0.4775 0.5388 0.9103; neighbours 1 Br at 1.82 Å, 1 In at 2.07 Å, 1 K at 2.64 Å
Volume 275.8 Å³ per formula unit, formation energy −271 kcal/mol